Crystal structures (calculated, ±0.7 kcal/mol per atom)

### MgCo2O4
Space group R3m (No. 160), 42 atoms in the conventional cell
Cell: a = 5.721 Å, c = 14.098 Å
Mg ×3 at 0.0000 0.0000 0.0045; neighbours 4 O at 1.91–2.01 Å
Mg ×3 at 0.3333 0.6667 0.2925; neighbours 6 O at 1.99–2.03 Å
Co ×3 at 0.0000 0.0000 0.2459; neighbours 4 O at 1.87–1.97 Å
Co ×9 at 0.5017 0.4983 0.1245; neighbours 6 O at 1.88–1.96 Å
O ×9 at 0.6461 0.8231 0.1996; neighbours 3 Co at 1.87–1.93 Å, 1 Mg at 2.03 Å
O ×3 at 0.3333 0.6667 0.0520; neighbours 4 Co at 1.96 Å
O ×3 at 0.6667 0.3333 0.1954; neighbours 3 Co at 1.92 Å, 1 Mg at 2.01 Å
O ×9 at 0.8187 0.1813 0.0514; neighbours 2 Co at 1.88 Å, 2 Mg at 1.91–1.99 Å
Volume 66.6 Å³ per formula unit, formation energy -288 kcal/mol
Same arrangement of atoms: CaV2O4, ZnV2O4, ZnFe2O4, ZnCu2O4

---

### Mg5Co19O32
Space group R3m (No. 160), 168 atoms in the conventional cell
Cell: a = 5.697 Å, c = 55.825 Å
Mg ×3 at 0.0000 0.0000 0.3124; neighbours 4 O at 1.94 Å
Mg ×3 at 0.0000 0.0000 0.0001; neighbours 4 O at 1.94 Å
Mg ×3 at 0.3333 0.6667 0.2293; neighbours 4 O at 1.94 Å
Mg ×3 at 0.3333 0.6667 0.1666; neighbours 4 O at 1.94 Å
Mg ×3 at 0.6667 0.3333 0.0833; neighbours 4 O at 1.94 Å
Co ×9 at 0.4998 0.5002 0.2812; neighbours 6 O at 1.91 Å
Co ×3 at 0.3333 0.6667 0.3229; neighbours 6 O at 1.91 Å
Co ×3 at 0.0000 0.0000 0.2500; neighbours 4 O at 1.94 Å
Co ×9 at 0.8333 0.6667 0.1979; neighbours 6 O at 1.91 Å
Co ×3 at 0.0000 0.0000 0.1564; neighbours 6 O at 1.91 Å
Co ×3 at 0.6667 0.3333 0.2395; neighbours 6 O at 1.91 Å
Co ×9 at 0.6660 0.8330 0.1146; neighbours 6 O at 1.91 Å
Co ×3 at 0.0000 0.0000 0.0626; neighbours 4 O at 1.94 Å
Co ×3 at 0.6667 0.3333 0.1458; neighbours 4 O at 1.94 Å
Co ×3 at 0.3333 0.6667 0.0730; neighbours 6 O at 1.91 Å
Co ×9 at 0.5002 0.4998 0.0313; neighbours 6 O at 1.91 Å
O ×9 at 0.8149 0.6297 0.2615; neighbours 4 Co at 1.91–1.94 Å
O ×9 at 0.1852 0.3705 0.3009; neighbours 3 Co at 1.91 Å, 1 Mg at 1.94 Å
O ×3 at 0.3333 0.6667 0.2639; neighbours 3 Co at 1.91 Å, 1 Mg at 1.94 Å
O ×9 at 0.5185 0.4815 0.2175; neighbours 3 Co at 1.91 Å, 1 Mg at 1.94 Å
O ×3 at 0.6667 0.3333 0.2986; neighbours 3 Co at 1.91 Å, 1 Mg at 1.94 Å
O ×3 at 0.0000 0.0000 0.2153; neighbours 4 Co at 1.91–1.94 Å
O ×9 at 0.7037 0.8519 0.1783; neighbours 3 Co at 1.91 Å, 1 Mg at 1.94 Å
O ×9 at 0.8518 0.1482 0.1343; neighbours 4 Co at 1.91–1.94 Å
O ×3 at 0.6667 0.3333 0.1805; neighbours 4 Co at 1.91–1.94 Å
O ×3 at 0.0000 0.0000 0.0972; neighbours 4 Co at 1.91–1.94 Å
O ×9 at 0.4814 0.5186 0.0949; neighbours 3 Co at 1.91 Å, 1 Mg at 1.94 Å
O ×3 at 0.3333 0.6667 0.1319; neighbours 3 Co at 1.91 Å, 1 Mg at 1.94 Å
O ×9 at 0.1851 0.3702 0.0510; neighbours 4 Co at 1.91–1.94 Å
O ×3 at 0.3333 0.6667 0.0139; neighbours 3 Co at 1.91 Å, 1 Mg at 1.94 Å
O ×3 at 0.6667 0.3333 0.0486; neighbours 3 Co at 1.91 Å, 1 Mg at 1.94 Å
O ×9 at 0.8148 0.1852 0.0116; neighbours 3 Co at 1.91 Å, 1 Mg at 1.94 Å
Volume 523.1 Å³ per formula unit, formation energy -2166 kcal/mol

---

### MgCo2O4
Space group R3m (No. 160), 21 atoms in the conventional cell
Cell: a = 2.979 Å, c = 27.043 Å
Mg ×3 at 0.3333 0.6667 0.0942; neighbours 6 O at 1.97–2.19 Å
Co ×3 at 0.6667 0.3333 0.3377; neighbours 6 O at 1.92–2.03 Å
Co ×3 at 0.0000 0.0000 0.1980; neighbours 4 O at 1.82–1.84 Å
O ×3 at 0.0000 0.0000 0.1299; neighbours 1 Co at 1.84 Å, 3 Mg at 1.97 Å
O ×3 at 0.0000 0.0000 0.3063; neighbours 3 Co at 1.92 Å
O ×3 at 0.6667 0.3333 0.0443; neighbours 3 Co at 2.03 Å, 3 Mg at 2.19 Å
O ×3 at 0.6667 0.3333 0.2201; neighbours 3 Co at 1.82 Å
Volume 69.3 Å³ per formula unit, formation energy -257 kcal/mol

---

### MgCo5O8
Space group F-43m (No. 216), 56 atoms in the conventional cell
Cell: a = 8.055 Å
Mg ×4 at 0.2500 0.7500 0.7500; neighbours 4 O at 1.94 Å
Co ×16 at 0.8752 0.1248 0.1248; neighbours 6 O at 1.91 Å
Co ×4 at 0.0000 0.5000 0.0000; neighbours 4 O at 1.94 Å
O ×16 at 0.1388 0.3612 0.8612; neighbours 4 Co at 1.91–1.94 Å
O ×16 at 0.3889 0.8889 0.6111; neighbours 3 Co at 1.91 Å, 1 Mg at 1.94 Å
Volume 130.7 Å³ per formula unit, formation energy -522 kcal/mol
Same arrangement of atoms: AgIn5S8, Co5NiS8, AgAl5S8

---

### MgCoO3
Space group C2/c (No. 15), 40 atoms in the conventional cell
Cell: a = 9.445 Å, b = 8.404 Å, c = 4.893 Å, β = 94.66 °
Mg ×8 at 0.7169 0.8910 0.2801; neighbours 5 O at 1.96–2.21 Å
Co ×4 at 0.5000 0.5827 0.2500; neighbours 6 O at 1.85–1.91 Å
Co ×4 at 0.5000 0.2351 0.2500; neighbours 6 O at 1.77–1.98 Å
O ×8 at 0.8968 0.9170 0.0687; neighbours 3 Co at 1.88–1.98 Å, 1 Mg at 2.07 Å
O ×8 at 0.6114 0.7256 0.4583; neighbours 2 Co at 1.85–1.87 Å, 2 Mg at 1.96–2.21 Å
O ×8 at 0.6262 0.9016 0.8971; neighbours 1 Co at 1.77 Å, 2 Mg at 2.00–2.04 Å
Volume 48.4 Å³ per formula unit, formation energy -199 kcal/mol

---

### MgCo5P8O28
Space group P1 (No. 1), 42 atoms in the conventional cell
Cell: a = 7.184 Å, b = 7.626 Å, c = 10.166 Å, α = 68.84 °, β = 88.31 °, γ = 86.61 °
Mg ×1 at 0.4101 0.1136 0.7640; neighbours 4 O at 1.91–2.11 Å
Co ×1 at 0.7512 0.7583 0.4616; neighbours 5 O at 1.82–2.13 Å
Co ×1 at 0.7756 0.7953 0.9770; neighbours 4 O at 1.91–1.99 Å
Co ×1 at 0.5118 0.4759 0.0157; neighbours 6 O at 1.85–2.12 Å
Co ×1 at 0.2651 0.1395 0.0740; neighbours 5 O at 1.80–2.02 Å
Co ×1 at 0.1085 0.3548 0.4678; neighbours 6 O at 1.85–2.39 Å
P ×1 at 0.8475 0.2016 0.9707; neighbours 4 O at 1.50–1.58 Å
P ×1 at 0.8456 0.2781 0.6722; neighbours 4 O at 1.48–1.61 Å
P ×1 at 0.7221 0.4945 0.2887; neighbours 4 O at 1.50–1.57 Å
P ×1 at 0.5421 0.7736 0.7103; neighbours 4 O at 1.48–1.58 Å
P ×1 at 0.4653 0.1757 0.3356; neighbours 4 O at 1.48–1.60 Å
P ×1 at 0.2784 0.4786 0.7507; neighbours 4 O at 1.45–1.63 Å
P ×1 at 0.1367 0.7836 0.2969; neighbours 4 O at 1.51–1.61 Å
P ×1 at 0.1780 0.7908 0.0084; neighbours 4 O at 1.49–1.60 Å
O ×1 at 0.0258 0.8190 0.9053; neighbours 1 P at 1.49 Å, 1 Co at 1.91 Å
O ×1 at 0.9803 0.1696 0.6035; neighbours 1 P at 1.55 Å, 1 Co at 1.85 Å
O ×1 at 0.9197 0.4175 0.3167; neighbours 1 P at 1.50 Å, 1 Co at 1.99 Å
O ×1 at 0.9419 0.2415 0.8214; neighbours 2 P at 1.58–1.61 Å
O ×1 at 0.7272 0.3725 0.9628; neighbours 1 P at 1.50 Å, 1 Co at 1.85 Å
O ×1 at 0.8638 0.4821 0.5772; neighbours 1 P at 1.52 Å, 2 Co at 2.13–2.39 Å
O ×1 at 0.6586 0.6485 0.3444; neighbours 1 P at 1.52 Å, 1 Co at 1.84 Å
O ×1 at 0.7238 0.7999 0.6263; neighbours 1 P at 1.52 Å, 1 Co at 1.82 Å
O ×1 at 0.6800 0.5717 0.1295; neighbours 1 P at 1.54 Å, 2 Co at 1.99–2.03 Å
O ×1 at 0.5785 0.9960 0.3815; neighbours 1 P at 1.48 Å, 1 Co at 2.05 Å
O ×1 at 0.7388 0.0271 0.0149; neighbours 1 P at 1.50 Å, 1 Co at 1.94 Å
O ×1 at 0.5932 0.7189 0.8672; neighbours 1 P at 1.55 Å, 2 Co at 1.99–2.03 Å
O ×1 at 0.6581 0.2006 0.7077; neighbours 1 P at 1.48 Å, 1 Mg at 1.94 Å
O ×1 at 0.5858 0.3324 0.3570; neighbours 2 P at 1.57–1.60 Å
O ×1 at 0.4633 0.5971 0.6889; neighbours 2 P at 1.58–1.63 Å
O ×1 at 0.2846 0.9258 0.2494; neighbours 1 P at 1.51 Å, 1 Co at 1.94 Å
O ×1 at 0.4338 0.2479 0.1700; neighbours 1 P at 1.59 Å, 2 Co at 1.97 Å
O ×1 at 0.2976 0.9681 0.9654; neighbours 1 P at 1.56 Å, 1 Co at 1.99 Å, 1 Mg at 2.11 Å
O ×1 at 0.4034 0.9355 0.6717; neighbours 1 P at 1.48 Å, 1 Mg at 1.91 Å
O ×1 at 0.3583 0.3478 0.9029; neighbours 1 P at 1.61 Å, 2 Co at 2.02–2.12 Å
O ×1 at 0.2822 0.1949 0.4053; neighbours 1 P at 1.50 Å, 1 Co at 1.94 Å
O ×1 at 0.2740 0.3486 0.6665; neighbours 1 P at 1.53 Å, 1 Mg at 1.93 Å, 1 Co at 2.36 Å
O ×1 at 0.2132 0.5893 0.3872; neighbours 1 P at 1.51 Å, 1 Co at 1.87 Å
O ×1 at 0.2994 0.6127 0.0425; neighbours 1 P at 1.50 Å, 1 Co at 1.87 Å
O ×1 at 0.0669 0.7734 0.1505; neighbours 2 P at 1.60–1.61 Å
O ×1 at 0.1170 0.6003 0.7537; neighbours 1 P at 1.45 Å
O ×1 at 0.9677 0.8519 0.3593; neighbours 1 P at 1.51 Å, 1 Co at 1.87 Å
O ×1 at 0.0162 0.1874 0.0654; neighbours 1 P at 1.54 Å, 1 Co at 1.80 Å
Volume 518.5 Å³ per formula unit, formation energy -2014 kcal/mol